## Crystal structures (computed, ±0.03 eV per atom)

### SiP2O7
Space group P6_3/m (No. 176), 20 atoms in the conventional cell
Cell: a = 4.683 Å, c = 11.984 Å
Si ×2 at 0.0000 0.0000 0.5000; neighbours 6 O at 1.76 Å
P ×4 at 0.6667 0.3333 0.3798; neighbours 4 O at 1.51–1.56 Å
O ×12 at 0.2688 0.3297 0.5860; neighbours 1 P at 1.51 Å, 1 Si at 1.76 Å
O ×2 at 0.6667 0.3333 0.2500; neighbours 2 P at 1.56 Å
Volume 113.8 Å³ per formula unit, formation energy -26.46 eV per formula unit
Same arrangement of atoms: MnP2O7

### SiP2O7
Space group P2_1/c (No. 14), 20 atoms in the conventional cell
Cell: a = 4.287 Å, b = 7.116 Å, c = 6.261 Å, β = 103.81 °
Si ×2 at 0.5000 0.0000 0.5000; neighbours 6 O at 1.74–1.80 Å
P ×4 at 0.1130 0.1118 0.8168; neighbours 4 O at 1.50–1.56 Å
O ×4 at 0.3513 0.9890 0.7379; neighbours 1 P at 1.51 Å, 1 Si at 1.76 Å
O ×4 at 0.2638 0.2935 0.9090; neighbours 1 P at 1.50 Å, 1 Si at 1.80 Å
O ×4 at 0.8104 0.1438 0.6386; neighbours 1 P at 1.51 Å, 1 Si at 1.74 Å
O ×2 at 0.0000 0.0000 0.0000; neighbours 2 P at 1.56 Å
Volume 92.7 Å³ per formula unit, formation energy -25.96 eV per formula unit

### Ta2SiP2O12
Space group Cc (No. 9), 204 atoms in the conventional cell
Cell: a = 15.084 Å, b = 8.709 Å, c = 22.247 Å, β = 90.02 °
Ta ×4 at 0.0028 0.0003 0.3592; neighbours 6 O at 1.87–2.04 Å
Ta ×4 at 0.0024 0.0016 0.6408; neighbours 6 O at 1.87–2.04 Å
Ta ×4 at 0.3345 0.9973 0.6924; neighbours 6 O at 1.90–2.01 Å
Ta ×4 at 0.3342 0.0046 0.9742; neighbours 6 O at 1.90–2.01 Å
Ta ×4 at 0.6665 0.0066 0.0259; neighbours 6 O at 1.87–2.03 Å
Ta ×4 at 0.6668 0.9981 0.3076; neighbours 6 O at 1.90–2.01 Å
Si ×4 at 0.1417 0.8595 0.2501; neighbours 4 O at 1.60 Å
Si ×4 at 0.4747 0.8568 0.5837; neighbours 4 O at 1.60–1.62 Å
Si ×4 at 0.6678 0.2839 0.9161; neighbours 4 O at 1.60–1.62 Å
P ×4 at 0.4981 0.7820 0.2510; neighbours 4 O at 1.51–1.53 Å
P ×4 at 0.8588 0.8638 0.2488; neighbours 4 O at 1.51–1.53 Å
P ×4 at 0.3348 0.2783 0.5835; neighbours 4 O at 1.52 Å
P ×4 at 0.1938 0.8558 0.5828; neighbours 4 O at 1.52 Å
P ×4 at 0.8070 0.8610 0.9160; neighbours 4 O at 1.51–1.53 Å
P ×4 at 0.5267 0.8597 0.9177; neighbours 4 O at 1.52 Å
O ×4 at 0.4820 0.6847 0.3067; neighbours 1 P at 1.52 Å, 1 Ta at 2.01 Å
O ×4 at 0.0949 0.9364 0.3080; neighbours 1 Si at 1.61 Å, 1 Ta at 1.88 Å
O ×4 at 0.4151 0.3899 0.3041; neighbours 1 P at 1.51 Å, 1 Ta at 2.04 Å
O ×4 at 0.5134 0.3154 0.6958; neighbours 1 P at 1.51 Å, 1 Ta at 2.04 Å
O ×4 at 0.8996 0.0638 0.6931; neighbours 1 P at 1.52 Å, 1 Ta at 2.01 Å
O ×4 at 0.5804 0.6074 0.6921; neighbours 1 Si at 1.61 Å, 1 Ta at 1.88 Å
O ×4 at 0.3166 0.1799 0.6388; neighbours 1 P at 1.52 Å, 1 Ta at 2.01 Å
O ×4 at 0.4301 0.9313 0.6422; neighbours 1 Si at 1.60 Å, 1 Ta at 1.91 Å
O ×4 at 0.2504 0.8864 0.6380; neighbours 1 P at 1.52 Å, 1 Ta at 2.00 Å
O ×4 at 0.3473 0.8206 0.0279; neighbours 1 P at 1.52 Å, 1 Ta at 2.01 Å
O ×4 at 0.2332 0.0684 0.0272; neighbours 1 P at 1.52 Å, 1 Ta at 2.01 Å
O ×4 at 0.4137 0.1127 0.0259; neighbours 1 Si at 1.60 Å, 1 Ta at 1.91 Å
O ×4 at 0.6537 0.1755 0.9742; neighbours 1 Si at 1.61 Å, 1 Ta at 1.88 Å
O ×4 at 0.7650 0.9292 0.9716; neighbours 1 P at 1.51 Å, 1 Ta at 2.03 Å
O ×4 at 0.5841 0.8813 0.9733; neighbours 1 P at 1.52 Å, 1 Ta at 2.03 Å
O ×4 at 0.6824 0.8216 0.3579; neighbours 1 Si at 1.60 Å, 1 Ta at 1.92 Å
O ×4 at 0.5690 0.0677 0.3627; neighbours 1 P at 1.52 Å, 1 Ta at 2.01 Å
O ×4 at 0.7492 0.1154 0.3606; neighbours 1 P at 1.52 Å, 1 Ta at 1.99 Å
O ×4 at 0.5789 0.6137 0.4086; neighbours 1 Si at 1.62 Å, 1 Ta at 1.87 Å
O ×4 at 0.5126 0.3125 0.4077; neighbours 1 P at 1.53 Å, 1 Ta at 1.96 Å
O ×4 at 0.8972 0.0656 0.4063; neighbours 1 P at 1.52 Å, 1 Ta at 1.99 Å
O ×4 at 0.4177 0.3743 0.5932; neighbours 1 P at 1.52 Å, 1 Ta at 2.00 Å
O ×4 at 0.4850 0.6730 0.5916; neighbours 1 Si at 1.62 Å, 1 Ta at 1.87 Å
O ×4 at 0.1005 0.9208 0.5924; neighbours 1 P at 1.53 Å, 1 Ta at 1.96 Å
O ×4 at 0.4168 0.1152 0.7423; neighbours 1 P at 1.53 Å, 1 Ta at 1.96 Å
O ×4 at 0.3473 0.8094 0.7401; neighbours 1 P at 1.53 Å, 1 Ta at 1.96 Å
O ×4 at 0.2372 0.0639 0.7400; neighbours 1 Si at 1.60 Å, 1 Ta at 1.90 Å
O ×4 at 0.2521 0.8928 0.9264; neighbours 1 Si at 1.60 Å, 1 Ta at 1.90 Å
O ×4 at 0.3184 0.1873 0.9244; neighbours 1 P at 1.53 Å, 1 Ta at 1.95 Å
O ×4 at 0.4355 0.9329 0.9266; neighbours 1 P at 1.53 Å, 1 Ta at 1.96 Å
O ×4 at 0.7557 0.1138 0.0745; neighbours 1 P at 1.53 Å, 1 Ta at 1.96 Å
O ×4 at 0.6869 0.8167 0.0738; neighbours 1 P at 1.52 Å, 1 Ta at 1.99 Å
O ×4 at 0.5714 0.0665 0.0746; neighbours 1 Si at 1.62 Å, 1 Ta at 1.87 Å
O ×4 at 0.5791 0.8853 0.2600; neighbours 1 P at 1.53 Å, 1 Ta at 1.96 Å
O ×4 at 0.6499 0.1778 0.2605; neighbours 1 Si at 1.60 Å, 1 Ta at 1.90 Å
O ×4 at 0.7666 0.9345 0.2573; neighbours 1 P at 1.53 Å, 1 Ta at 1.96 Å
Volume 243.5 Å³ per formula unit, formation energy -49.18 eV per formula unit

### VSiP2O9
Space group P4/ncc (No. 130), 52 atoms in the conventional cell, origin choice 2
Cell: a = 8.695 Å, c = 8.090 Å
V ×4 at 0.7500 0.7500 0.8585; neighbours 6 O at 1.59–2.45 Å
Si ×4 at 0.7500 0.2500 0.5000; neighbours 4 O at 1.61 Å
P ×8 at 0.4289 0.9289 0.7500; neighbours 4 O at 1.49–1.57 Å
O ×16 at 0.8920 0.1933 0.8877; neighbours 1 P at 1.57 Å, 1 Si at 1.61 Å
O ×4 at 0.7500 0.7500 0.5556; neighbours 2 V at 1.59–2.45 Å
O ×16 at 0.9128 0.9034 0.3135; neighbours 1 P at 1.49 Å, 1 V at 1.98 Å
Volume 152.9 Å³ per formula unit, formation energy -34.57 eV per formula unit
Same arrangement of atoms: AlMoP2O9

### Y2SiP4O15
Space group P2_12_12 (No. 18), 44 atoms in the conventional cell
Cell: a = 6.973 Å, b = 16.287 Å, c = 5.414 Å
Y ×4 at 0.9070 0.7841 0.3676; neighbours 7 O at 2.20–2.47 Å
Si ×2 at 0.0000 0.5000 0.9630; neighbours 4 O at 1.61 Å
P ×4 at 0.4126 0.8310 0.1854; neighbours 4 O at 1.50–1.58 Å
P ×4 at 0.6344 0.4277 0.1530; neighbours 4 O at 1.48–1.57 Å
O ×4 at 0.8352 0.4702 0.1513; neighbours 1 P at 1.56 Å, 1 Si at 1.61 Å
O ×4 at 0.5714 0.0726 0.2190; neighbours 1 P at 1.58 Å, 1 Si at 1.62 Å
O ×4 at 0.5780 0.7921 0.3307; neighbours 1 P at 1.53 Å, 2 Y at 2.31–2.37 Å
O ×4 at 0.4138 0.8152 0.9130; neighbours 1 P at 1.50 Å, 1 Y at 2.22 Å
O ×4 at 0.2359 0.8010 0.3248; neighbours 1 P at 1.52 Å, 2 Y at 2.32–2.47 Å
O ×4 at 0.6229 0.3646 0.9563; neighbours 1 P at 1.48 Å, 1 Y at 2.20 Å
O ×4 at 0.5911 0.3999 0.4081; neighbours 1 P at 1.48 Å, 1 Y at 2.24 Å
O ×2 at 0.5000 0.5000 0.0677; neighbours 2 P at 1.57 Å
Volume 307.4 Å³ per formula unit, formation energy -67.49 eV per formula unit

### YZr5Si5PO24
Space group C222 (No. 21), 144 atoms in the conventional cell
Cell: a = 5.944 Å, b = 9.397 Å, c = 28.281 Å
Y ×4 at 0.7500 0.2500 0.0860; neighbours 8 O at 2.23–2.36 Å
Zr ×2 at 0.0000 0.0000 0.0000; neighbours 8 O at 2.21–2.23 Å
Zr ×4 at 0.5000 0.0000 0.8283; neighbours 8 O at 2.12–2.27 Å
Zr ×4 at 0.0000 0.0000 0.6643; neighbours 8 O at 2.13–2.26 Å
Zr ×2 at 0.5000 0.0000 0.5000; neighbours 8 O at 2.13–2.26 Å
Zr ×4 at 0.2500 0.7500 0.7462; neighbours 8 O at 2.11–2.26 Å
Zr ×4 at 0.7500 0.7500 0.5821; neighbours 8 O at 2.13–2.26 Å
Si ×2 at 0.5000 0.0000 0.0000; neighbours 4 O at 1.63 Å
Si ×4 at 0.2500 0.2500 0.7468; neighbours 4 O at 1.62 Å
Si ×4 at 0.0000 0.0000 0.8280; neighbours 4 O at 1.61 Å
Si ×4 at 0.7500 0.2500 0.5822; neighbours 4 O at 1.62 Å
Si ×4 at 0.0000 0.5000 0.6641; neighbours 4 O at 1.62 Å
Si ×2 at 0.0000 0.0000 0.5000; neighbours 4 O at 1.62 Å
P ×4 at 0.7500 0.7500 0.0855; neighbours 4 O at 1.53 Å
O ×8 at 0.0918 0.3405 0.1159; neighbours 1 P at 1.53 Å, 1 Zr at 2.24 Å, 1 Y at 2.36 Å
O ×8 at 0.9094 0.8406 0.0552; neighbours 1 P at 1.54 Å, 1 Zr at 2.23 Å, 1 Y at 2.36 Å
O ×8 at 0.3133 0.0892 0.9702; neighbours 1 Si at 1.63 Å, 1 Zr at 2.21 Å, 1 Y at 2.23 Å
O ×8 at 0.0694 0.3422 0.7770; neighbours 1 Si at 1.62 Å, 2 Zr at 2.12–2.26 Å
O ×8 at 0.9293 0.8415 0.7163; neighbours 1 Si at 1.62 Å, 2 Zr at 2.13–2.26 Å
O ×8 at 0.8206 0.0937 0.7977; neighbours 1 Si at 1.63 Å, 2 Zr at 2.11–2.27 Å
O ×8 at 0.0699 0.8417 0.6124; neighbours 1 Si at 1.62 Å, 2 Zr at 2.13–2.26 Å
O ×8 at 0.1868 0.0872 0.8577; neighbours 1 Si at 1.61 Å, 1 Zr at 2.20 Å, 1 Y at 2.24 Å
O ×8 at 0.9301 0.3417 0.5519; neighbours 1 Si at 1.62 Å, 2 Zr at 2.13–2.26 Å
O ×8 at 0.3197 0.0917 0.6339; neighbours 1 Si at 1.62 Å, 2 Zr at 2.13–2.26 Å
O ×8 at 0.6800 0.0916 0.6944; neighbours 1 Si at 1.62 Å, 2 Zr at 2.13–2.25 Å
O ×8 at 0.8198 0.0917 0.4697; neighbours 1 Si at 1.62 Å, 2 Zr at 2.13–2.26 Å
Volume 394.9 Å³ per formula unit, formation energy -125.92 eV per formula unit

### Sm3PO7
Space group C2/m (No. 12), 132 atoms in the conventional cell
Cell: a = 12.796 Å, b = 12.963 Å, c = 12.110 Å, β = 108.45 °
Sm ×8 at 0.3216 0.8457 0.2719; neighbours 7 O at 2.25–3.24 Å
Sm ×4 at 0.0000 0.8072 0.5000; neighbours 8 O at 2.32–2.85 Å
Sm ×8 at 0.9939 0.8264 0.1882; neighbours 8 O at 2.25–3.11 Å
Sm ×8 at 0.6818 0.1567 0.3873; neighbours 7 O at 2.27–2.61 Å
Sm ×8 at 0.1507 0.6738 0.0534; neighbours 7 O at 2.28–2.50 Å
P ×4 at 0.8314 0.0000 0.2346; neighbours 4 O at 1.53–1.56 Å
P ×4 at 0.5041 0.0000 0.8201; neighbours 4 O at 1.53–1.55 Å
P ×4 at 0.1607 0.0000 0.3882; neighbours 4 O at 1.53–1.55 Å
O ×8 at 0.8300 0.2750 0.4446; neighbours 4 Sm at 2.25–2.37 Å
O ×4 at 0.0725 0.0000 0.8189; neighbours 1 P at 1.56 Å, 2 Sm at 2.40 Å
O ×4 at 0.7996 0.0000 0.7202; neighbours 1 P at 1.55 Å, 2 Sm at 2.55 Å
O ×8 at 0.0929 0.9027 0.3871; neighbours 1 P at 1.53 Å, 2 Sm at 2.42–2.54 Å
O ×4 at 0.0000 0.7886 0.0000; neighbours 4 Sm at 2.36 Å
O ×8 at 0.1606 0.9018 0.6923; neighbours 1 P at 1.53 Å, 4 Sm at 2.61–3.24 Å
O ×4 at 0.4061 0.0000 0.7075; neighbours 1 P at 1.53 Å, 2 Sm at 2.43 Å
O ×4 at 0.2761 0.0000 0.8713; neighbours 1 P at 1.56 Å, 2 Sm at 2.50 Å
O ×8 at 0.9979 0.7121 0.3361; neighbours 4 Sm at 2.27–2.35 Å
O ×8 at 0.8257 0.2524 0.1116; neighbours 4 Sm at 2.30–2.36 Å
O ×4 at 0.6137 0.0000 0.7906; neighbours 1 P at 1.55 Å, 2 Sm at 2.38 Å
O ×4 at 0.7372 0.0000 0.5023; neighbours 1 P at 1.54 Å, 2 Sm at 2.44 Å
O ×8 at 0.1617 0.7563 0.2225; neighbours 4 Sm at 2.25–2.32 Å
O ×8 at 0.0025 0.5979 0.8897; neighbours 1 P at 1.53 Å, 3 Sm at 2.47–3.11 Å
Volume 158.8 Å³ per formula unit, formation energy -39.12 eV per formula unit

### SmP5O14
Space group P2_1/c (No. 14), 80 atoms in the conventional cell
Cell: a = 8.705 Å, b = 8.909 Å, c = 12.930 Å, β = 90.74 °
Sm ×4 at 0.2778 0.3090 0.4983; neighbours 8 O at 2.36–2.48 Å
P ×4 at 0.0089 0.0034 0.1730; neighbours 4 O at 1.47–1.62 Å
P ×4 at 0.5112 0.0081 0.2040; neighbours 4 O at 1.47–1.61 Å
P ×4 at 0.2484 0.9528 0.3348; neighbours 4 O at 1.46–1.56 Å
P ×4 at 0.7778 0.0524 0.3366; neighbours 4 O at 1.46–1.56 Å
P ×4 at 0.6859 0.2548 0.4999; neighbours 4 O at 1.47–1.61 Å
O ×4 at 0.0769 0.1246 0.1114; neighbours 1 P at 1.47 Å, 1 Sm at 2.37 Å
O ×4 at 0.4157 0.1200 0.1496; neighbours 1 P at 1.47 Å, 1 Sm at 2.37 Å
O ×4 at 0.9154 0.8843 0.1251; neighbours 1 P at 1.47 Å, 1 Sm at 2.40 Å
O ×4 at 0.5883 0.8840 0.1507; neighbours 1 P at 1.47 Å, 1 Sm at 2.36 Å
O ×4 at 0.1427 0.9209 0.2396; neighbours 2 P at 1.55–1.62 Å
O ×4 at 0.9178 0.0826 0.2660; neighbours 2 P at 1.55–1.61 Å
O ×4 at 0.5849 0.4334 0.2046; neighbours 2 P at 1.55–1.60 Å
O ×4 at 0.5323 0.1852 0.4921; neighbours 1 P at 1.48 Å, 1 Sm at 2.48 Å
O ×4 at 0.7087 0.0817 0.9985; neighbours 1 P at 1.47 Å, 1 Sm at 2.43 Å
O ×4 at 0.7978 0.3148 0.9138; neighbours 2 P at 1.56–1.61 Å
O ×4 at 0.2184 0.4087 0.8914; neighbours 1 P at 1.46 Å, 1 Sm at 2.43 Å
O ×4 at 0.7681 0.5961 0.8834; neighbours 1 P at 1.46 Å, 1 Sm at 2.47 Å
O ×4 at 0.7749 0.3057 0.1019; neighbours 2 P at 1.56–1.61 Å
O ×4 at 0.6350 0.3978 0.7705; neighbours 2 P at 1.56–1.61 Å
Volume 250.7 Å³ per formula unit, formation energy -53.18 eV per formula unit